Lowest-energy products of mixtures of solids, 0 K (calculated, machine-learned potential)

SiBr4 + SrBr2: no products of lower energy found

RhCl3 + WCl6: no products of lower energy found

SiO2 + Ho2O3 = Ho2SiO5
Formation energies (eV): SiO2 -9.55; Ho2O3 -19.57; Ho2SiO5 -29.86.
ΔE = 1×(-29.86) − 1×(-9.55) − 1×(-19.57) = -0.74 ± 0.13 eV


SiBr4 + Pa = Si + PaBr4   -3.82 ± 0.12 eV
PbO2 + Sn = Pb + SnO2   -3.18 ± 0.08 eV
ReF7 + PdF2 = PdF3 + ReF6   -0.27 ± 0.08 eV


SiBr4 + AuBr3: no products of lower energy found
LiCl + GdCl3: no products of lower energy found
AlCl3 + Bi: no products of lower energy found
CrI3 + GeI4: no products of lower energy found


3 SnBr2 + 2 Al = 3 Sn + 2 AlBr3
Formation energies (eV): SnBr2 -2.507; Al 0.000; Sn 0.000; AlBr3 -5.154.
ΔE = 3×(0.000) + 2×(-5.154) − 3×(-2.507) − 2×(0.000) ≈ -2.79 ± 0.2 eV

BF3 + MnF4: no products of lower energy found

BiCl3 + TiCl4: no products of lower energy found

6 PrI3 + Dy = DyI3 + 3 Pr2I5
Formation energies (eV): PrI3 -6.168; Dy 0.000; DyI3 -6.050; Pr2I5 -11.202.
ΔE = 1×(-6.050) + 3×(-11.202) − 6×(-6.168) − 1×(0.000) ≈ -2.65 ± 0.5 eV

XeF2 + Hg2F2 = Xe + 2 HgF2
Formation energies (eV): XeF2 -1.57; Hg2F2 -5.06; Xe 0.00; HgF2 -4.62.
ΔE = 1×(0.00) + 2×(-4.62) − 1×(-1.57) − 1×(-5.06) = -2.61 ± 0.14 eV

24 NiO + 16 Fe = 18 Ni + FeNi3 + 3 NiFe5O8
Formation energies (eV): NiO -2.4595; Fe 0.0000; Ni 0.0000; FeNi3 -0.3924; NiFe5O8 -23.0096.
ΔE = 18×(0.0000) + 1×(-0.3924) + 3×(-23.0096) − 24×(-2.4595) − 16×(0.0000) ≈ -10.39 ± 0.8 eV

3 CCl4 + 3 Pb = C + 2 CCl3 + 3 PbCl2
Formation energies (eV): CCl4 -1.468; Pb 0.000; C 0.000; CCl3 -1.145; PbCl2 -3.717.
ΔE = 1×(0.000) + 2×(-1.145) + 3×(-3.717) − 3×(-1.468) − 3×(0.000) ≈ -9.04 ± 0.4 eV

OsBr4 + CoBr2: no products of lower energy found


5 SnBr4 + 4 Ta → 5 SnBr2 + 2 Ta2Br5   -736 ± 60 kJ/mol
Sb2Se3 + 2 Cr → 2 Sb + Cr2Se3   -215 ± 30 kJ/mol
NiTe + 3 PdTe → PdTe2 + NiPd2Te2   -10 ± 20 kJ/mol
3 AlF3 + 4 Ce → CeAl3 + 3 CeF3   -782 ± 30 kJ/mol


SnBr2 + Be ⟶ Sn + BeBr2   -27 ± 1.8 kcal/mol
Li2O + Cs2O: no products of lower energy found
As2O3 + 3 WO2 ⟶ 2 As + 3 WO3   -26 ± 6 kcal/mol
CuTe + PdTe2: no products of lower energy found
Hg2Br2 + W: no products of lower energy found
Nd2S3 + MgS: no products of lower energy found